Crystal structure (computed, machine-learned potential, ±0.05 eV/atom)

### Lu2OsAg
Space group Fm-3m (No. 225), 16 atoms in the conventional cell
Cell: a = 6.797 Å
Lu ×8 at 0.7500 0.7500 0.2500; neighbours 4 Os at 2.94 Å, 4 Ag at 2.94 Å, 6 Lu at 3.40 Å
Ag ×4 at 0.0000 0.5000 0.0000; neighbours 8 Lu at 2.94 Å, 6 Os at 3.40 Å
Os ×4 at 0.0000 0.0000 0.0000; neighbours 8 Lu at 2.94 Å, 6 Ag at 3.40 Å
Volume 78.5 Å³ per formula unit, formation energy -0.299 eV/atom
Same arrangement of atoms: TiVMn2, Rh2CuGa, LiTc2Pd, LiHfAu2